## Crystal structure (computed, machine-learned potential, ±0.05 eV/atom)

MgNd4Ni
Space group F-43m (No. 216), 96 atoms in the conventional cell
Cell: a = 13.857 Å
Nd ×24; neighbours 2 Ni at 2.85 Å, 2 Mg at 3.57 Å, 10 Nd at 3.68–3.72 Å
Nd ×24; neighbours 2 Mg at 3.36 Å, 2 Ni at 3.55 Å, 10 Nd at 3.56–3.68 Å
Nd ×16; neighbours 3 Ni at 2.84 Å, 3 Mg at 3.54 Å, 9 Nd at 3.56–3.78 Å
Mg ×16; neighbours 3 Mg at 3.09 Å, 9 Nd at 3.36–3.57 Å
Ni ×16; neighbours 9 Nd at 2.84–3.55 Å
Volume 166.3 Å³ per formula unit, formation energy -0.172 eV/atom
Same arrangement of atoms: MgDy4Ru, Dy4IrCd, MgDy4Co, MgTb4Ir


## Polymorphs of NdO (±7 meV/atom)

A) P6_3/mmc, 31.0 Å³ per formula unit, relative energy 56 meV/atom; a = 3.499 Å, c = 5.856 Å
   Nd (0.667, 0.333, 0.250): 6 O at 2.49 Å
   O (0.000, 0.000, 0.500): 6 Nd at 2.49 Å

B) Fm-3m, 30.5 Å³ per formula unit, relative energy 0 meV/atom; a = 4.960 Å
   Nd (0.500, 0.000, 0.000): 6 O at 2.48 Å
   O (0.000, 0.500, 0.500): 6 Nd at 2.48 Å


## Polymorphs of NdO2 (±1.9 kJ/mol)

a) Fm-3m, 39.0 Å³ per formula unit, energy above the lowest 45.2 kJ/mol; a = 5.385 Å
   Nd (0.000, 0.000, 0.000): 8 O at 2.33 Å
   O (0.750, 0.750, 0.250): 4 Nd at 2.33 Å
b) C2/m, 42.4 Å³ per formula unit, energy above the lowest 0.0 kJ/mol; a = 6.607 Å, b = 4.004 Å, c = 6.472 Å, β = 98.2 °
   Nd (0.799, 0.000, 0.269): 8 O at 2.33–2.62 Å
   O (0.848, 0.000, 0.640): 4 Nd at 2.33–2.38 Å
   O (0.577, 0.000, 0.925): 1 O at 1.50 Å, 4 Nd at 2.48–2.62 Å


## Polymorphs of NdO3 (±3 kJ/mol)

a) P1, 48.3 Å³ per formula unit, energy above the lowest 8.4 kJ/mol
   Nd: 11 O at 2.34–3.24 Å
   Nd: 11 O at 2.27–2.82 Å
   O: 1 O at 1.48 Å, 4 Nd at 2.36–2.49 Å
   O: 1 O at 1.48 Å, 4 Nd at 2.48–2.62 Å
   O: 2 O at 1.45 Å, 4 Nd at 2.70–3.24 Å
   O: 1 O at 1.45 Å, 3 Nd at 2.48–2.61 Å
   O: 1 O at 1.45 Å, 3 Nd at 2.49–2.68 Å
   O: 4 Nd at 2.27–2.50 Å

b) P-1, 65.2 Å³ per formula unit, energy above the lowest 26.1 kJ/mol
   Nd: 9 O at 2.37–2.54 Å
   O: 1 O at 1.51 Å, 3 Nd at 2.41–2.51 Å
   O: 1 O at 1.51 Å, 3 Nd at 2.39–2.52 Å
   O: 1 O at 1.51 Å, 3 Nd at 2.37–2.54 Å

c) P-1, 51.8 Å³ per formula unit, energy above the lowest 0.0 kJ/mol
   Nd: 10 O at 2.40–2.56 Å
   O: 1 O at 1.49 Å, 4 Nd at 2.44–2.49 Å
   O: 1 O at 1.51 Å, 3 Nd at 2.40–2.56 Å
   O: 1 O at 1.49 Å, 3 Nd at 2.43–2.49 Å

d) P1, 54.2 Å³ per formula unit, energy above the lowest 53.1 kJ/mol
   Nd: 12 O at 2.39–3.34 Å
   Nd: 11 O at 2.22–3.32 Å
   O: 4 Nd at 2.22–2.47 Å
   O: 1 O at 1.33 Å, 4 Nd at 2.63–3.34 Å
   O: 4 Nd at 2.39–2.43 Å
   O: 1 O at 1.33 Å, 2 Nd at 2.52–2.56 Å
   O: 1 O at 1.42 Å, 3 Nd at 2.48–2.52 Å
   O: 1 O at 1.42 Å, 6 Nd at 2.39–3.32 Å


## Lowest-energy products of mixtures of solids, 0 K

Nd2O3 + Au: no products of lower energy found

GeI4 + 4 Pd ⟶ Pd2Ge + 2 PdI2
Formation energies (kcal/mol): GeI4 -38.2; Pd 0.0; Pd2Ge -42.3; PdI2 -18.4.
ΔE = 1×(-42.3) + 2×(-18.4) − 1×(-38.2) − 4×(0.0) ≈ -41 ± 4 kcal/mol

ZrF4 + Hf ⟶ Zr + HfF4
Formation energies (kcal/mol): ZrF4 -459; Hf 0; Zr 0; HfF4 -464.
ΔE = 1×(0) + 1×(-464) − 1×(-459) − 1×(0) = -5 ± 3 kcal/mol

Rh2O3 + Ta2O5 ⟶ 2 RhTaO4
Formation energies (kcal/mol): Rh2O3 -99; Ta2O5 -495; RhTaO4 -299.
ΔE = 2×(-299) − 1×(-99) − 1×(-495) = -4 ± 5 kcal/mol

PtCl2 + Ni ⟶ Pt + NiCl2
Formation energies (kcal/mol): PtCl2 -32; Ni 0; Pt 0; NiCl2 -75.
ΔE = 1×(0) + 1×(-75) − 1×(-32) − 1×(0) = -43 ± 1.8 kcal/mol

TmCl3 + Ac ⟶ Tm + AcCl3
Formation energies (kcal/mol): TmCl3 -240; Ac 0; Tm 0; AcCl3 -265.
ΔE = 1×(0) + 1×(-265) − 1×(-240) − 1×(0) = -25 ± 2 kcal/mol

AcBr3 + BaBr2: no products of lower energy found

SnBr2 + Fe: no products of lower energy found


Nd2O3 + Li2O: no products of lower energy found
AsCl3 + CuCl2: no products of lower energy found
3 Rb2O + 2 Tm ⟶ 6 Rb + Tm2O3   −929 ± 20 kJ/mol
PdCl2 + Co ⟶ Pd + CoCl2   −134 ± 8 kJ/mol
3 HgI2 + 2 Ce ⟶ 3 Hg + 2 CeI3   −998 ± 20 kJ/mol
OsCl4 + 4 Na ⟶ Os + 4 NaCl   −1411 ± 17 kJ/mol


## Crystal structures (±0.03 eV/atom)

### Nd2Pt2O7
Space group Fd-3m (No. 227), 88 atoms in the conventional cell, origin choice 2
Cell: a = 10.333 Å
Nd ×16 at 0.2500 0.7500 0.5000; neighbours 8 O at 2.24–2.50 Å
Pt ×16 at 0.2500 0.2500 0.5000; neighbours 6 O at 2.03 Å
O ×8 at 0.3750 0.8750 0.3750; neighbours 4 Nd at 2.24 Å
O ×48 at 0.1250 0.3350 0.6250; neighbours 2 Pt at 2.03 Å, 2 Nd at 2.50 Å
Volume 137.9 Å³ per formula unit, formation energy -2.170 eV/atom

---

### ZnNd2PtO6
Space group P2_1/c (No. 14), 20 atoms in the conventional cell
Cell: a = 5.429 Å, b = 5.753 Å, c = 9.441 Å, β = 124.91 °
Nd ×4 at 0.2324 0.4315 0.7504; neighbours 9 O at 2.32–3.24 Å
Zn ×2 at 0.5000 0.0000 0.0000; neighbours 6 O at 2.04–2.11 Å
Pt ×2 at 0.0000 0.0000 0.5000; neighbours 6 O at 2.01–2.03 Å
O ×4 at 0.3515 0.0345 0.7475; neighbours 1 Pt at 2.01 Å, 1 Zn at 2.04 Å, 3 Nd at 2.32–3.24 Å
O ×4 at 0.8680 0.7030 0.5537; neighbours 1 Pt at 2.03 Å, 1 Zn at 2.11 Å, 3 Nd at 2.37–2.71 Å
O ×4 at 0.7482 0.1930 0.5515; neighbours 1 Pt at 2.02 Å, 1 Zn at 2.10 Å, 3 Nd at 2.35–2.71 Å
Volume 120.9 Å³ per formula unit, formation energy -2.506 eV/atom

---

### RbNdO2
Space group R-3m (No. 166), 12 atoms in the conventional cell
Cell: a = 3.618 Å, c = 19.417 Å
Rb ×3 at 0.6667 0.3333 0.3333; neighbours 6 O at 2.94 Å
Nd ×3 at 0.3333 0.6667 0.1667; neighbours 6 O at 2.39 Å
O ×6 at 0.6667 0.3333 0.1066; neighbours 3 Nd at 2.39 Å, 3 Rb at 2.94 Å
Volume 73.4 Å³ per formula unit, formation energy -2.908 eV/atom


## Lowest-energy products of mixtures of solids, 0 K

Nd2O3 + 2 Y -> 2 Nd + Y2O3   -1.22 ± 0.14 eV
OsBr4 + ScBr3: no products of lower energy found
Tl2O3 + 3 Cd -> 2 Tl + 3 CdO   -3.75 ± 0.16 eV
Li3N + Dy -> 3 Li + DyN   -2.00 ± 0.4 eV
4 HgBr2 + 2 Zr -> 2 Hg + Hg2Br2 + 2 ZrBr3   -7.76 ± 0.3 eV
2 VCl5 + 5 Be -> 2 V + 5 BeCl2   -13.53 ± 0.3 eV